## Ternary oxides from H2O and oxides of the alkaline earth metals (calculated, ±4 kcal/mol)

Be: reaction BeO + H2O = BeH2O2; energy per formula unit of product -1 kcal/mol; change in volume -19.6 %. Mg: reaction MgO + H2O = MgH2O2; energy per formula unit of product -6 kcal/mol; change in volume -20.2 %. Ca: reaction CaO + H2O = CaH2O2; energy per formula unit of product -13 kcal/mol; change in volume -8.6 %. Sr: reaction SrO + H2O = SrH2O2; energy per formula unit of product -18 kcal/mol; change in volume -11.9 %. Ba: reaction BaO + H2O = BaH2O2; energy per formula unit of product -23 kcal/mol; change in volume -16.5 %.

---

## Ternary oxides from HgO and oxides of the alkaline earth metals (±6 kJ/mol)

element  reaction            reaction energy per formula unit formed (kJ/mol)  change in volume (%)
Ca       CaO + HgO ⟶ CaHgO2  -38                                               15.3
Sr       SrO + HgO ⟶ SrHgO2  -56                                               21.0
Ba       BaO + HgO ⟶ BaHgO2  -68                                               26.9

---

## Ternary sulfides from Lu2S3 and sulfides of the 3d metals (±4 kcal/mol)

element,reaction,reaction energy per formula unit formed (kcal/mol),change in volume (%)
Mn,MnS + Lu2S3 -> Lu2MnS4,−2,4.5
Fe,FeS + Lu2S3 -> Lu2FeS4,2,4.6
Zn,ZnS + Lu2S3 -> ZnLu2S4,0,−0.9

---

## Ternary selenides from Nd2Se3 and selenides of the alkaline earth metals (±0.2 eV)

| element | reaction | energy per formula unit of product (eV) | change in volume (%) |
| --- | --- | --- | --- |
| Mg | MgSe + Nd2Se3 -> MgNd2Se4 | 0.31 | 7.8 |
| Sr | SrSe + Nd2Se3 -> SrNd2Se4 | -0.06 | -5.2 |
| Ba | BaSe + Nd2Se3 -> BaNd2Se4 | 0.03 | -6.0 |

---

## Ternary fluorides from PbF4 and fluorides of the alkaline earth metals (±0.06 eV)

| element | reaction | reaction energy per formula unit formed (eV) | change in volume (%) |
| --- | --- | --- | --- |
| Mg | MgF2 + PbF4 = MgPbF6 | -0.32 | 4.8 |
| Ca | CaF2 + PbF4 = CaPbF6 | -0.28 | 41.7 |
| Ba | BaF2 + PbF4 = BaPbF6 | -0.88 | -4.3 |

---

## Ternary fluorides from PbF4 and fluorides of group 12 (±6 kJ/mol)

element,reaction,energy per formula unit of product (kJ/mol)
Zn,ZnF2 + PbF4 = ZnPbF6,-27
Cd,CdF2 + PbF4 = CdPbF6,-27
Hg,HgF2 + PbF4 = HgPbF6,-16